Crystal structures (computed, ±1.2 kcal/mol per atom)

### TiRuGe
Space group Ima2 (No. 46), 36 atoms in the conventional cell
Cell: a = 7.154 Å, b = 11.299 Å, c = 6.564 Å
Ti ×4 at 0.2500 0.6939 0.2984; neighbours 5 Ge at 2.66–2.93 Å, 6 Ru at 2.72–2.85 Å, 6 Ti at 3.36–3.60 Å
Ti ×4 at 0.7500 0.7744 0.7667; neighbours 6 Ge at 2.64–3.19 Å, 6 Ru at 2.83–3.32 Å, 6 Ti at 3.22–3.60 Å
Ti ×4 at 0.7500 0.9971 0.4147; neighbours 5 Ge at 2.65–2.70 Å, 6 Ru at 2.82–3.14 Å, 6 Ti at 3.22–3.58 Å
Ge ×4 at 0.7500 0.9645 0.0066; neighbours 6 Ru at 2.43–2.50 Å, 4 Ti at 2.66–3.19 Å
Ge ×8 at 0.4934 0.6674 0.9952; neighbours 3 Ru at 2.49–2.51 Å, 6 Ti at 2.64–2.67 Å
Ru ×4 at 0.0000 0.0000 0.7472; neighbours 4 Ge at 2.50 Å, 6 Ti at 2.82–3.12 Å, 4 Ru at 2.86–3.58 Å
Ru ×8 at 0.4605 0.8741 0.1236; neighbours 4 Ge at 2.43–2.50 Å, 6 Ti at 2.72–3.32 Å, 3 Ru at 2.86–3.01 Å
Volume 44.2 Å³ per formula unit, formation energy -49 kcal/mol

---

### NdHoFe14B
Space group P4_2/mnm (No. 136), 68 atoms in the conventional cell
Cell: a = 8.718 Å, c = 12.007 Å
Nd ×4 at 0.7328 0.2672 0.5000; neighbours 16 Fe at 3.02–3.19 Å, 2 B at 3.26 Å, 2 Ho at 3.75 Å
Ho ×4 at 0.1458 0.1458 0.5000; neighbours 1 B at 2.82 Å, 16 Fe at 3.02–3.34 Å, 1 Ho at 3.60 Å, 2 Nd at 3.75 Å
Fe ×16 at 0.4327 0.2245 0.3720; neighbours 1 B at 2.08 Å, 10 Fe at 2.43–3.07 Å, 1 Ho at 3.02 Å, 1 Nd at 3.06 Å
Fe ×16 at 0.6411 0.0364 0.3251; neighbours 10 Fe at 2.36–2.63 Å, 1 Nd at 3.02 Å, 1 Ho at 3.22 Å
Fe ×8 at 0.6823 0.3177 0.2527; neighbours 12 Fe at 2.62–2.78 Å, 1 Nd at 3.03 Å, 1 Ho at 3.07 Å
Fe ×8 at 0.9029 0.0971 0.2993; neighbours 9 Fe at 2.36–2.78 Å, 1 Nd at 3.19 Å, 2 Ho at 3.24 Å
Fe ×4 at 0.0000 0.0000 0.1161; neighbours 2 B at 2.08 Å, 9 Fe at 2.48–2.79 Å, 2 Nd at 3.19 Å
Fe ×4 at 0.5000 0.0000 0.5000; neighbours 8 Fe at 2.45–2.56 Å, 2 Nd at 3.09 Å, 2 Ho at 3.34 Å
B ×4 at 0.3748 0.3748 0.5000; neighbours 6 Fe at 2.08 Å, 1 Ho at 2.82 Å, 2 Nd at 3.26 Å
Volume 228.2 Å³ per formula unit, formation energy -19 kcal/mol

---

### Mg2La16Ga14O47
Space group P1 (No. 1), 79 atoms in the conventional cell
Cell: a = 5.511 Å, b = 9.533 Å, c = 18.042 Å, α = 80.10 °, β = 89.74 °, γ = 89.89 °
La: neighbours 11 to 12 O at 2.36–3.31 Å
Mg: neighbours 5 O at 1.90–2.04 Å
Ga: neighbours 6 O at 1.91–2.02 Å
O: neighbours 0 to 2 Ga at 1.91–2.02 Å, 0 to 2 Mg at 1.90–2.04 Å, 4 La at 2.36–3.31 Å
Volume 933.9 Å³ per formula unit, formation energy -5671 kcal/mol

---

### NaLi5Mn2C2P2O14
Space group P1 (No. 1), 52 atoms in the conventional cell
Cell: a = 6.586 Å, b = 8.497 Å, c = 9.968 Å, α = 95.92 °, β = 91.18 °, γ = 93.42 °
Na ×1 at 0.7454 0.7447 0.6393; neighbours 7 O at 2.19–2.98 Å
Na ×1 at 0.2685 0.7474 0.1404; neighbours 6 O at 2.27–2.48 Å
Li ×1 at 0.5069 0.8945 0.9090; neighbours 4 O at 1.88–2.18 Å
Li ×1 at 0.4975 0.8978 0.4046; neighbours 4 O at 1.95–2.27 Å
Li ×1 at 0.2724 0.7297 0.6714; neighbours 5 O at 2.04–2.36 Å
Li ×1 at 0.7306 0.7307 0.1386; neighbours 5 O at 2.04–2.38 Å
Li ×1 at 0.1959 0.2979 0.8791; neighbours 4 O at 1.93–2.14 Å
Li ×1 at 0.7922 0.2501 0.8561; neighbours 4 O at 1.92–2.16 Å
Li ×1 at 0.1885 0.2913 0.3699; neighbours 4 O at 1.95–2.13 Å
Li ×1 at 0.7849 0.2557 0.3598; neighbours 4 O at 1.94–2.06 Å
Li ×1 at 0.1086 0.0759 0.6049; neighbours 4 O at 1.90–2.22 Å
Li ×1 at 0.0235 0.0963 0.1078; neighbours 4 O at 1.87–2.40 Å
Mn ×1 at 0.9892 0.6547 0.8912; neighbours 6 O at 2.10–2.41 Å
Mn ×1 at 0.9926 0.6559 0.3912; neighbours 6 O at 2.13–2.40 Å
Mn ×1 at 0.4907 0.3416 0.5961; neighbours 6 O at 2.09–2.44 Å
Mn ×1 at 0.4981 0.3326 0.1023; neighbours 6 O at 2.10–2.34 Å
P ×1 at 0.4848 0.5875 0.8637; neighbours 4 O at 1.52–1.55 Å
P ×1 at 0.4869 0.5895 0.3538; neighbours 4 O at 1.52–1.55 Å
P ×1 at 0.9933 0.4092 0.6245; neighbours 4 O at 1.53–1.56 Å
P ×1 at 0.9875 0.4027 0.1275; neighbours 4 O at 1.52–1.55 Å
C ×1 at 0.0277 0.9638 0.8438; neighbours 3 O at 1.27–1.29 Å
C ×1 at 0.9869 0.9599 0.3404; neighbours 3 O at 1.28 Å
C ×1 at 0.4990 0.0433 0.6714; neighbours 3 O at 1.28 Å
C ×1 at 0.5272 0.0425 0.1719; neighbours 3 O at 1.28 Å
O ×1 at 0.4988 0.9075 0.7168; neighbours 1 C at 1.28 Å, 2 Li at 1.93–2.07 Å, 1 Na at 2.29 Å
O ×1 at 0.5516 0.9065 0.2121; neighbours 1 C at 1.28 Å, 2 Li at 1.97–2.04 Å, 1 Na at 2.29 Å
O ×1 at 0.0064 0.9347 0.9657; neighbours 1 C at 1.27 Å, 1 Li at 1.87 Å, 1 Mn at 2.41 Å
O ×1 at 0.9819 0.9336 0.4641; neighbours 1 C at 1.28 Å, 1 Li at 1.90 Å, 1 Mn at 2.40 Å, 1 Na at 2.91 Å
O ×1 at 0.0301 0.8449 0.7519; neighbours 1 C at 1.29 Å, 1 Li at 2.06 Å, 1 Na at 2.24 Å, 1 Mn at 2.24 Å
O ×1 at 0.9770 0.8404 0.2490; neighbours 1 C at 1.29 Å, 1 Li at 2.06 Å, 1 Mn at 2.22 Å, 1 Na at 2.36 Å
O ×1 at 0.6770 0.6846 0.9244; neighbours 1 P at 1.55 Å, 1 Mn at 2.12 Å, 2 Li at 2.15–2.18 Å, 1 Na at 2.98 Å
O ×1 at 0.3110 0.6963 0.9021; neighbours 1 P at 1.54 Å, 2 Li at 2.05–2.36 Å, 1 Mn at 2.13 Å, 1 Na at 2.40 Å
O ×1 at 0.6750 0.6795 0.4241; neighbours 1 P at 1.53 Å, 1 Mn at 2.14 Å, 1 Na at 2.19 Å, 1 Li at 2.27 Å
O ×1 at 0.3121 0.7020 0.3767; neighbours 1 P at 1.55 Å, 1 Li at 2.00 Å, 1 Mn at 2.13 Å, 1 Na at 2.44 Å
O ×1 at 0.4941 0.5672 0.7087; neighbours 1 P at 1.54 Å, 1 Mn at 2.12 Å, 1 Li at 2.12 Å, 1 Na at 2.34 Å
O ×1 at 0.0419 0.5778 0.5865; neighbours 1 P at 1.54 Å, 1 Li at 2.04 Å, 1 Mn at 2.15 Å, 1 Na at 2.51 Å
O ×1 at 0.5268 0.5641 0.2011; neighbours 1 P at 1.55 Å, 1 Li at 2.05 Å, 1 Mn at 2.10 Å, 1 Na at 2.48 Å
O ×1 at 0.0036 0.5681 0.0810; neighbours 1 P at 1.52 Å, 1 Mn at 2.10 Å, 1 Na at 2.27 Å, 1 Li at 2.38 Å
O ×1 at 0.4515 0.4255 0.9138; neighbours 1 P at 1.52 Å, 1 Li at 1.95 Å, 1 Mn at 2.14 Å
O ×1 at 0.9723 0.4213 0.7804; neighbours 1 P at 1.56 Å, 2 Li at 2.04–2.14 Å, 1 Mn at 2.16 Å
O ×1 at 0.4335 0.4306 0.4064; neighbours 1 P at 1.52 Å, 1 Li at 1.95 Å, 1 Mn at 2.14 Å
O ×1 at 0.9686 0.4203 0.2828; neighbours 1 P at 1.55 Å, 2 Li at 2.02–2.09 Å, 1 Mn at 2.17 Å
O ×1 at 0.1646 0.2998 0.5833; neighbours 1 P at 1.54 Å, 2 Li at 1.95–2.13 Å, 1 Mn at 2.16 Å
O ×1 at 0.7993 0.3359 0.5508; neighbours 1 P at 1.53 Å, 1 Li at 1.95 Å, 1 Mn at 2.09 Å
O ×1 at 0.1728 0.3057 0.0903; neighbours 1 P at 1.54 Å, 2 Li at 2.01–2.11 Å, 1 Mn at 2.14 Å
O ×1 at 0.8081 0.3009 0.0569; neighbours 1 P at 1.54 Å, 2 Li at 2.00–2.40 Å, 1 Mn at 2.13 Å
O ×1 at 0.5593 0.1704 0.7448; neighbours 1 C at 1.28 Å, 1 Li at 1.92 Å, 1 Mn at 2.24 Å
O ×1 at 0.5442 0.1684 0.2560; neighbours 1 C at 1.29 Å, 1 Li at 1.94 Å, 1 Mn at 2.20 Å
O ×1 at 0.4315 0.0552 0.5506; neighbours 1 C at 1.29 Å, 2 Li at 1.95–2.22 Å, 1 Mn at 2.44 Å
O ×1 at 0.4798 0.0572 0.0484; neighbours 1 C at 1.28 Å, 1 Li at 1.88 Å, 1 Mn at 2.34 Å
O ×1 at 0.0436 0.1049 0.8079; neighbours 1 C at 1.28 Å, 3 Li at 1.93–2.16 Å
O ×1 at 0.0050 0.1015 0.3046; neighbours 1 C at 1.29 Å, 3 Li at 1.96–2.06 Å
Volume 276.8 Å³ per formula unit, formation energy -1393 kcal/mol

---

### Na10Ca3Zr5P12O48
Space group P1 (No. 1), 234 atoms in the conventional cell
Cell: a = 9.039 Å, b = 15.642 Å, c = 22.026 Å, α = 90.22 °, β = 90.08 °, γ = 90.16 °
Na: neighbours 6 to 9 O at 2.18–3.03 Å
Ca: neighbours 6 O at 2.17–2.46 Å
Zr: neighbours 6 to 7 O at 1.99–2.30 Å
P: neighbours 4 O at 1.49–1.58 Å
O: neighbours 1 P at 1.49–1.58 Å, 0 to 1 Zr at 1.99–2.30 Å, 0 to 1 Ca at 2.17–2.46 Å, 0 to 3 Na at 2.18–3.03 Å
Volume 1038.0 Å³ per formula unit, formation energy -5256 kcal/mol

---

### YErFe2O6
Space group Pmc2_1 (No. 26), 20 atoms in the conventional cell
Cell: a = 7.556 Å, b = 5.246 Å, c = 5.584 Å
Y ×2 at 0.0000 0.7311 0.0710; neighbours 9 O at 2.22–3.17 Å
Er ×2 at 0.5000 0.7701 0.9278; neighbours 8 O at 2.21–2.66 Å
Fe ×4 at 0.7496 0.2509 0.9999; neighbours 6 O at 2.00–2.03 Å
O ×2 at 0.0000 0.8621 0.4595; neighbours 2 Fe at 2.00 Å, 3 Y at 2.22–3.17 Å
O ×2 at 0.5000 0.6334 0.5424; neighbours 2 Fe at 2.00 Å, 2 Er at 2.21–2.27 Å
O ×4 at 0.8071 0.5597 0.8056; neighbours 2 Fe at 2.00–2.02 Å, 2 Y at 2.26–2.48 Å, 1 Er at 2.66 Å
O ×4 at 0.3096 0.9411 0.1941; neighbours 2 Fe at 2.00–2.03 Å, 2 Er at 2.26–2.46 Å, 1 Y at 2.68 Å
Volume 110.7 Å³ per formula unit, formation energy -666 kcal/mol